# Crystal structures (calculated, ±0.05 eV/atom)

PtH18C6PS3ClF6
Space group P2_1/c (No. 14), 144 atoms in the conventional cell
Cell: a = 8.432 Å, b = 23.435 Å, c = 8.023 Å, β = 106.11 °
P ×4 at 0.4398 0.6656 0.4930
H ×4 at 0.8230 0.5174 0.5124
H ×4 at 0.6558 0.4709 0.5093
H ×4 at 0.6364 0.5468 0.5399
H ×4 at 0.6407 0.4830 0.9880
H ×4 at 0.5340 0.5293 0.8147
H ×4 at 0.5473 0.4542 0.7779
H ×4 at 0.3433 0.6317 0.0936
H ×4 at 0.3032 0.6418 0.8633
H ×4 at 0.3442 0.7017 0.0088
H ×4 at 0.9473 0.5661 0.3187
H ×4 at 0.0009 0.6382 0.2893
H ×4 at 0.8233 0.6226 0.3642
H ×4 at 0.6184 0.6822 0.9044
H ×4 at 0.6373 0.6870 0.1316
H ×4 at 0.8074 0.7058 0.0516
H ×4 at 0.8812 0.7162 0.7455
H ×4 at 0.0809 0.7499 0.8007
H ×4 at 0.0454 0.6867 0.6714
Pt ×4 at 0.9343 0.5837 0.8926
C ×4 at 0.7182 0.5101 0.5633
C ×4 at 0.6096 0.4912 0.8493
C ×4 at 0.2904 0.6594 0.9840
C ×4 at 0.8994 0.6088 0.2821
C ×4 at 0.7014 0.6777 0.0341
C ×4 at 0.0139 0.7097 0.7756
S ×4 at 0.8002 0.4990 0.7931
S ×4 at 0.7667 0.6045 0.0638
S ×4 at 0.0760 0.6680 0.9715
Cl ×4 at 0.1060 0.5571 0.7253
F ×4 at 0.5683 0.6364 0.4018
F ×4 at 0.4819 0.6167 0.6404
F ×4 at 0.3996 0.7138 0.3464
F ×4 at 0.3110 0.6937 0.5822
F ×4 at 0.5864 0.7041 0.6100
F ×4 at 0.2956 0.6259 0.3756
Volume 380.8 Å³ per formula unit, formation energy -0.765 eV/atom

RbLiH4N2
Space group Pnma (No. 62), 32 atoms in the conventional cell
Cell: a = 7.648 Å, b = 3.792 Å, c = 11.428 Å
Rb ×4 at 0.8721 0.7500 0.7594
Li ×4 at 0.6160 0.7500 0.4991
H ×4 at 0.8754 0.7500 0.1795
H ×4 at 0.7568 0.7500 0.0640
H ×8 at 0.9059 0.9579 0.4277
N ×4 at 0.8844 0.7500 0.0903
N ×4 at 0.8421 0.7500 0.3898
Volume 82.9 Å³ per formula unit, formation energy -0.473 eV/atom

FeNbO4
Space group C2/m (No. 12), 24 atoms in the conventional cell
Cell: a = 12.484 Å, b = 3.824 Å, c = 6.644 Å, β = 107.55 °
Nb ×4 at 0.8971 0.0000 0.2730
Fe ×4 at 0.8007 0.0000 0.6881
O ×4 at 0.7426 0.0000 0.3524
O ×4 at 0.6347 0.0000 0.6986
O ×4 at 0.9454 0.0000 0.6342
O ×4 at 0.8625 0.0000 0.9907
Volume 75.6 Å³ per formula unit, formation energy -2.376 eV/atom

NbCrP
Space group Pnma (No. 62), 12 atoms in the conventional cell
Cell: a = 6.243 Å, b = 3.517 Å, c = 7.372 Å
Nb ×4 at 0.5325 0.2500 0.8286
Cr ×4 at 0.3584 0.7500 0.5584
P ×4 at 0.2671 0.2500 0.3663
Volume 40.5 Å³ per formula unit, formation energy -0.790 eV/atom


# Crystal structure (±0.03 eV/atom)

### K2PO3F
Space group Pnma (No. 62), 28 atoms in the conventional cell
Cell: a = 7.508 Å, b = 5.919 Å, c = 9.995 Å
K ×4; neighbours 6 O at 2.65–2.92 Å, 3 F at 2.74–3.42 Å
K ×4; neighbours 1 F at 2.63 Å, 9 O at 2.88–3.51 Å
P ×4; neighbours 3 O at 1.50 Å, 1 F at 1.63 Å
O ×4; neighbours 1 P at 1.51 Å, 5 K at 2.73–2.97 Å
O ×8; neighbours 1 P at 1.50 Å, 5 K at 2.65–3.51 Å
F ×4; neighbours 1 P at 1.63 Å, 4 K at 2.63–3.42 Å
Volume 111.1 Å³ per formula unit, formation energy -2.699 eV/atom